## Bond lengths by coordination number (calculated)

bond,neighbours,"average length, median (Å)","average length, middle 80% (Å)",crystals,example
Co–S,6,2.33,2.25–2.51,114,MgCo2Ni4S8
Rh–S,6,2.36,2.34–2.40,24,Rh17S15
Ir–S,6,2.39,2.35–2.41,13,Ir3S8

---

| bond | neighbours | average length, median (Å) | average length, middle 80% (Å) | crystals | example |
| --- | --- | --- | --- | --- | --- |
| Co–Se | 6 | 2.45 | 2.41–2.56 | 41 | Co9Se8 |
| Rh–Se | 6 | 2.49 | 2.47–2.53 | 18 | FeRh2Se4 |
| Ir–Se | 6 | 2.51 | 2.47–2.53 | 12 | IrNb3Se8 |

---

bond: Co–Te, Rh–Te, Ir–Te
neighbours: 6, 6, 6
average length, median (Å): 2.54, 2.65, 2.66
average length, middle 80% (Å): 2.54–2.59, 2.63–2.67, 2.64–2.67
crystals: 7, 9, 11
example: CoNiTe4, Rh7Te10, IrTe6Cl3

---

bond  neighbours  average length, median (Å)  average length, middle 80% (Å)  crystals  example
Co–N  6           1.96                        1.94–2.13                       80        Co2Pt3H36N12Cl12
Rh–N  6           2.05                        2.04–2.12                       15        Rh2C3N6
Ir–N  6           2.06                        2.02–2.12                       7         CaIrN2

---

bond: Co(IV)–N, Rh(IV)–N, Ir(IV)–N
neighbours: 4, 4, 4
average length, median (Å): 1.82, 1.98, 1.98
average length, middle 80% (Å): 1.78–1.95, 1.92–1.99, 1.95–1.99
crystals: 8, 4, 10
example: MgCoN2, Ca7RhN6, Sr4IrN4

---

| bond | neighbours | average length, median (Å) | average length, middle 80% (Å) | crystals | example |
| --- | --- | --- | --- | --- | --- |
| Ni(IV)–F | 6 | 1.77 | 1.77–1.78 | 11 | CaNiF6 |
| Pd(IV)–F | 6 | 1.90 | 1.89–1.90 | 10 | Rb2PdF6 |
| Pt(IV)–F | 6 | 1.93 | 1.92–1.94 | 13 | YPtF7 |